Relaxed crystal structures (computed, from a machine-learned potential, ±0.05 eV/atom)

PrPdGa3
Space group I-4m2 (No. 119), 10 atoms in the conventional cell
Cell: a = 4.183 Å, c = 10.666 Å
Pr ×2 at 0.5000 0.0000 0.2500; neighbours 12 Ga at 3.20–3.39 Å, 4 Pd at 3.39 Å, 4 Pr at 4.18 Å
Ga ×4 at 0.0000 0.5000 0.3653; neighbours 3 Ga at 2.46–2.54 Å, 2 Pd at 2.54 Å, 4 Pr at 3.20 Å
Ga ×2 at 0.5000 0.5000 0.5000; neighbours 4 Ga at 2.54 Å, 4 Pd at 2.96 Å, 4 Pr at 3.39 Å
Pd ×2 at 0.0000 0.0000 0.5000; neighbours 8 Ga at 2.54–2.96 Å, 4 Pr at 3.39 Å
Volume 93.3 Å³ per formula unit, formation energy -0.796 eV/atom

KTaN2
Space group Pbca (No. 61), 64 atoms in the conventional cell
Cell: a = 5.910 Å, b = 11.867 Å, c = 16.453 Å
K ×8 at 0.2397 0.4966 0.9374; neighbours 6 N at 2.80–3.53 Å
K ×8 at 0.3146 0.7643 0.8125; neighbours 8 N at 2.87–3.50 Å
Ta ×8 at 0.7302 0.5116 0.8124; neighbours 4 N at 1.93 Å
Ta ×8 at 0.7950 0.7673 0.9377; neighbours 4 N at 1.93 Å
N ×8 at 0.1093 0.7765 0.9706; neighbours 2 Ta at 1.94 Å, 3 K at 2.81–3.45 Å
N ×8 at 0.6945 0.9145 0.9030; neighbours 2 Ta at 1.93 Å, 4 K at 2.80–3.53 Å
N ×8 at 0.7626 0.6667 0.8457; neighbours 2 Ta at 1.93 Å, 3 K at 2.87–3.50 Å
N ×8 at 0.5779 0.9811 0.7198; neighbours 2 Ta at 1.93 Å, 4 K at 2.81–3.46 Å
Volume 72.1 Å³ per formula unit, formation energy -0.912 eV/atom